# Relaxed crystal structure (computed, ±0.05 eV/atom)

### Ca2RhAg
Space group Fm-3m (No. 225), 16 atoms in the conventional cell
Cell: a = 7.052 Å
Ca ×8 at 0.7500 0.7500 0.7500; neighbours 4 Rh at 3.05 Å, 4 Ag at 3.05 Å, 6 Ca at 3.53 Å
Ag ×4 at 0.0000 0.5000 0.0000; neighbours 8 Ca at 3.05 Å, 6 Rh at 3.53 Å
Rh ×4 at 0.0000 0.0000 0.0000; neighbours 8 Ca at 3.05 Å, 6 Ag at 3.53 Å
Volume 87.7 Å³ per formula unit, formation energy -0.206 eV/atom
Same arrangement of atoms: Pd2CuIn, TiWRe2, TaCrRe2, V2CrOs

* * *

# Relaxed crystal structures (±0.05 eV per atom)

### CaAgSb
Space group Pnma (No. 62), 12 atoms in the conventional cell
Cell: a = 7.641 Å, b = 4.553 Å, c = 8.386 Å
Ca ×4 at 0.4786 0.2500 0.8060
Ag ×4 at 0.8598 0.2500 0.0644
Sb ×4 at 0.7423 0.2500 0.3856
Volume 72.9 Å³ per formula unit, formation energy −2.32 eV per formula unit

### Ca2AgSi3
Space group Fmmm (No. 69), 48 atoms in the conventional cell
Cell: a = 8.275 Å, b = 8.574 Å, c = 14.330 Å
Ca ×8 at 0.7500 0.7500 0.7500
Ca ×8 at 0.0000 0.2519 0.5000
Si ×16 at 0.7444 0.0000 0.5810
Si ×8 at 0.5000 0.0000 0.6620
Ag ×8 at 0.0000 0.0000 0.6667
Volume 127.1 Å³ per formula unit, formation energy −2.60 eV per formula unit

### Ca2AgSn
Space group Fm-3m (No. 225), 16 atoms in the conventional cell
Cell: a = 7.481 Å
Ca ×8 at 0.2500 0.7500 0.2500
Ag ×4 at 0.5000 0.5000 0.5000
Sn ×4 at 0.0000 0.0000 0.0000
Volume 104.7 Å³ per formula unit, formation energy −2.09 eV per formula unit